Crystal structure (computed, ±0.05 eV/atom)

### SrC8N6
Space group Pmna (No. 53), 30 atoms in the conventional cell
Cell: a = 8.391 Å, b = 5.823 Å, c = 11.033 Å
Sr ×2 at 0.5000 0.0000 0.0000; neighbours 6 N at 2.59 Å
C ×4 at 0.0000 0.5961 0.2385; neighbours 1 N at 1.16 Å, 1 C at 1.40 Å
C ×4 at 0.0000 0.4105 0.1578; neighbours 3 C at 1.40 Å
C ×8 at 0.1443 0.3161 0.1181; neighbours 1 N at 1.16 Å, 1 C at 1.40 Å
N ×8 at 0.2639 0.2381 0.0847; neighbours 1 C at 1.16 Å, 1 Sr at 2.59 Å
N ×4 at 0.0000 0.7497 0.3058; neighbours 1 C at 1.16 Å, 1 Sr at 2.59 Å
Volume 269.6 Å³ per formula unit, formation energy 0.135 eV/atom

---

Crystal structures (±1.2 kcal/mol per atom)

Tm3Ru4Al12
Space group P6_3/mmc (No. 194), 38 atoms in the conventional cell
Cell: a = 8.711 Å, c = 9.464 Å
Tm ×6 at 0.1934 0.3868 0.2500; neighbours 11 Al at 2.92–3.17 Å, 6 Ru at 3.33–3.76 Å, 2 Tm at 3.66 Å
Al ×4 at 0.3333 0.6667 0.0175; neighbours 3 Ru at 2.52 Å, 6 Al at 2.73–2.99 Å, 3 Tm at 3.05 Å
Al ×12 at 0.1626 0.3251 0.5765; neighbours 3 Ru at 2.56–2.65 Å, 6 Al at 2.73–2.95 Å, 3 Tm at 3.13–3.17 Å
Al ×6 at 0.5608 0.1216 0.2500; neighbours 2 Ru at 2.54 Å, 8 Al at 2.77–2.99 Å, 2 Tm at 3.00 Å
Al ×2 at 0.0000 0.0000 0.2500; neighbours 2 Ru at 2.37 Å, 3 Tm at 2.92 Å, 6 Al at 2.95 Å
Ru ×6 at 0.5000 0.0000 0.0000; neighbours 8 Al at 2.52–2.65 Å, 4 Tm at 3.33 Å
Ru ×2 at 0.0000 0.0000 0.0000; neighbours 8 Al at 2.37–2.56 Å, 6 Tm at 3.76 Å
Volume 311.0 Å³ per formula unit, formation energy -293 kcal/mol
Same arrangement of atoms: Dy3Os4Al12, Ce3Os4Al12, Pr3Ru4Al12, Sm3Os4Al12

---

K3Tm
Space group Fm-3m (No. 225), 16 atoms in the conventional cell
Cell: a = 9.977 Å
K ×8 at 0.7500 0.7500 0.7500; neighbours 4 Tm at 4.32 Å, 10 K at 4.32–4.99 Å
K ×4 at 0.0000 0.0000 0.0000; neighbours 8 K at 4.32 Å
Tm ×4 at 0.0000 0.0000 0.5000; neighbours 8 K at 4.32 Å
Volume 248.3 Å³ per formula unit, formation energy 30 kcal/mol
Same arrangement of atoms: Rb3Dy, Rb3Pb, Na3In, K3Mn

---

MnH2BPO6
Space group P3_121 (No. 152), 66 atoms in the conventional cell
Cell: a = 7.522 Å, c = 12.870 Å
Mn ×3 at 0.1230 0.0000 0.3333; neighbours 6 O at 2.14–2.21 Å
Mn ×3 at 0.2546 0.0000 0.8333; neighbours 6 O at 2.18–2.21 Å
B ×6 at 0.2409 0.5495 0.5382; neighbours 4 O at 1.45–1.49 Å
P ×6 at 0.0871 0.3330 0.9016; neighbours 4 O at 1.52–1.55 Å
H ×6 at 0.5982 0.2862 0.9284; neighbours 1 O at 0.97 Å
H ×6 at 0.3743 0.3990 0.6014; neighbours 1 O at 0.97 Å
O ×6 at 0.2489 0.4040 0.6089; neighbours 1 H at 0.97 Å, 1 B at 1.45 Å, 1 Mn at 2.14 Å
O ×6 at 0.4584 0.0459 0.5178; neighbours 1 B at 1.46 Å, 1 P at 1.54 Å
O ×6 at 0.5835 0.2090 0.8652; neighbours 1 H at 0.97 Å, 1 B at 1.46 Å, 1 Mn at 2.21 Å
O ×6 at 0.2250 0.0152 0.6659; neighbours 1 P at 1.52 Å, 2 Mn at 2.18–2.21 Å
O ×6 at 0.2850 0.5296 0.9365; neighbours 1 B at 1.49 Å, 1 P at 1.55 Å
O ×6 at 0.1327 0.2109 0.8230; neighbours 1 P at 1.52 Å, 2 Mn at 2.20 Å
Volume 105.1 Å³ per formula unit, formation energy -558 kcal/mol

---

Sn2H24C8As2S2O3
Space group P-1 (No. 2), 82 atoms in the conventional cell
Cell: a = 7.021 Å, b = 11.559 Å, c = 12.745 Å, α = 71.41 °, β = 75.47 °, γ = 85.51 °
Sn ×2 at 0.2820 0.5126 0.2515; neighbours 3 O at 2.00–2.42 Å, 2 C at 2.11 Å, 1 S at 3.41 Å
Sn ×2 at 0.5623 0.3597 0.0720; neighbours 3 O at 2.03–2.20 Å, 2 C at 2.11 Å
As ×2 at 0.4719 0.1838 0.3592; neighbours 1 O at 1.73 Å, 2 C at 1.91 Å, 1 S at 2.09 Å
As ×2 at 0.0448 0.7695 0.2410; neighbours 1 O at 1.72 Å, 2 C at 1.92 Å, 1 S at 2.08 Å
H ×2 at 0.0390 0.3387 0.2631; neighbours 1 C at 1.09 Å
H ×2 at 0.9511 0.3952 0.3822; neighbours 1 C at 1.09 Å
H ×2 at 0.9139 0.4816 0.2463; neighbours 1 C at 1.09 Å
H ×2 at 0.4713 0.6430 0.3322; neighbours 1 C at 1.09 Å
H ×2 at 0.3800 0.5070 0.4416; neighbours 1 C at 1.09 Å
H ×2 at 0.5997 0.5023 0.3362; neighbours 1 C at 1.09 Å
H ×2 at 0.2336 0.2599 0.0681; neighbours 1 C at 1.09 Å
H ×2 at 0.4427 0.2131 0.9782; neighbours 1 C at 1.09 Å
H ×2 at 0.3921 0.1430 0.1291; neighbours 1 C at 1.09 Å
H ×2 at 0.9058 0.4343 0.0827; neighbours 1 C at 1.09 Å
H ×2 at 0.8950 0.2717 0.1292; neighbours 1 C at 1.09 Å
H ×2 at 0.9450 0.3544 0.9801; neighbours 1 C at 1.09 Å
H ×2 at 0.1584 0.1063 0.3498; neighbours 1 C at 1.09 Å
H ×2 at 0.2135 0.0341 0.4859; neighbours 1 C at 1.09 Å
H ×2 at 0.1162 0.1849 0.4547; neighbours 1 C at 1.09 Å
H ×2 at 0.4467 0.2902 0.5035; neighbours 1 C at 1.09 Å
H ×2 at 0.5426 0.1401 0.5481; neighbours 1 C at 1.09 Å
H ×2 at 0.6989 0.2600 0.4434; neighbours 1 C at 1.09 Å
H ×2 at 0.2332 0.9589 0.1232; neighbours 1 C at 1.09 Å
H ×2 at 0.0637 0.9815 0.2458; neighbours 1 C at 1.09 Å
H ×2 at 0.2897 0.9019 0.2597; neighbours 1 C at 1.09 Å
H ×2 at 0.7638 0.7272 0.1731; neighbours 1 C at 1.09 Å
H ×2 at 0.7349 0.8724 0.1972; neighbours 1 C at 1.09 Å
H ×2 at 0.9029 0.8550 0.0716; neighbours 1 C at 1.09 Å
C ×2 at 0.0135 0.4196 0.2907; neighbours 3 H at 1.09 Å, 1 Sn at 2.11 Å
C ×2 at 0.4562 0.5448 0.3524; neighbours 3 H at 1.09 Å, 1 Sn at 2.11 Å
C ×2 at 0.3846 0.2273 0.0608; neighbours 3 H at 1.09 Å, 1 Sn at 2.11 Å
C ×2 at 0.8658 0.3547 0.0651; neighbours 3 H at 1.09 Å, 1 Sn at 2.11 Å
C ×2 at 0.2092 0.1202 0.4188; neighbours 3 H at 1.09 Å, 1 As at 1.92 Å
C ×2 at 0.5498 0.2238 0.4768; neighbours 3 H at 1.09 Å, 1 As at 1.91 Å
C ×2 at 0.1725 0.9201 0.2146; neighbours 3 H at 1.09 Å, 1 As at 1.92 Å
C ×2 at 0.8378 0.8111 0.1618; neighbours 3 H at 1.09 Å, 1 As at 1.92 Å
S ×2 at 0.6672 0.0654 0.2913; neighbours 1 As at 2.09 Å
S ×2 at 0.9582 0.6627 0.4108; neighbours 1 As at 2.08 Å, 1 Sn at 3.41 Å
O ×2 at 0.4536 0.3221 0.2570; neighbours 1 As at 1.73 Å, 2 Sn at 2.20–2.42 Å
O ×2 at 0.2124 0.6910 0.1658; neighbours 1 As at 1.72 Å, 1 Sn at 2.09 Å
O ×2 at 0.4304 0.5160 0.0941; neighbours 3 Sn at 2.00–2.14 Å
Volume 474.5 Å³ per formula unit, formation energy -295 kcal/mol

---

MgCu2O4F2
Space group P1 (No. 1), 9 atoms in the conventional cell
Cell: a = 2.902 Å, b = 5.491 Å, c = 7.679 Å, α = 79.72 °, β = 89.10 °, γ = 89.85 °
Mg ×1 at 0.4943 0.0028 0.5044; neighbours 6 O at 1.91–2.49 Å
Cu ×1 at 0.9831 0.7386 0.8835; neighbours 1 O at 1.77 Å, 3 F at 1.91–2.07 Å
Cu ×1 at 0.5090 0.2051 0.1547; neighbours 2 O at 1.92 Å, 3 F at 2.01–2.33 Å
O ×1 at 0.0028 0.1105 0.3169; neighbours 2 Cu at 1.92 Å, 2 Mg at 2.05 Å
O ×1 at 0.4941 0.4294 0.5566; neighbours 1 O at 1.21 Å, 1 Mg at 2.45 Å
O ×1 at 0.4996 0.5831 0.4232; neighbours 1 O at 1.21 Å, 1 Mg at 2.49 Å
O ×1 at 0.9875 0.9001 0.6630; neighbours 1 Cu at 1.77 Å, 2 Mg at 1.91 Å
F ×1 at 0.0147 0.3828 0.0002; neighbours 3 Cu at 2.00 Å
F ×1 at 0.5150 0.8497 0.0286; neighbours 3 Cu at 1.91–2.33 Å
Volume 120.4 Å³ per formula unit, formation energy -254 kcal/mol

---

CaSnSi2O6
Space group C2/c (No. 15), 40 atoms in the conventional cell
Cell: a = 10.604 Å, b = 9.203 Å, c = 5.463 Å, β = 105.04 °
Ca ×4 at 0.0000 0.6048 0.7500; neighbours 6 O at 2.26–2.46 Å
Si ×8 at 0.7327 0.5928 0.2516; neighbours 4 O at 1.60–1.65 Å
Sn ×4 at 0.0000 0.8088 0.2500; neighbours 4 O at 2.20–2.38 Å
O ×8 at 0.7051 0.4780 0.0106; neighbours 2 Si at 1.65 Å
O ×8 at 0.8908 0.6195 0.3296; neighbours 1 Si at 1.64 Å, 1 Sn at 2.20 Å, 2 Ca at 2.29–2.46 Å
O ×8 at 0.1389 0.7709 0.6627; neighbours 1 Si at 1.60 Å, 1 Ca at 2.26 Å, 1 Sn at 2.38 Å
Volume 128.7 Å³ per formula unit, formation energy -663 kcal/mol